# Crystal structures of DyPdGe (calculated, ±1.9 kJ/mol)

A) Pmmn, 56.7 Å³ per formula unit, energy above the lowest 0.0 kJ/mol; a = 4.363 Å, b = 13.817 Å, c = 7.522 Å
   Dy: 6 Pd at 2.92–3.19 Å, 6 Ge at 2.98–3.19 Å, 6 Dy at 3.49–4.36 Å
   Ge: 3 to 4 Pd at 2.53–2.79 Å, 6 Dy at 2.98–3.19 Å, 0 to 1 Ge at 2.70 Å
   Pd: 3 to 4 Ge at 2.53–2.79 Å, 6 Dy at 2.92–3.19 Å, 0 to 1 Pd at 3.01 Å
B) Imm2, 56.7 Å³ per formula unit, energy above the lowest 1.5 kJ/mol; a = 4.357 Å, b = 20.773 Å, c = 7.522 Å
   Dy: 6 Pd at 2.93–3.21 Å, 6 Ge at 2.97–3.21 Å, 6 Dy at 3.50–4.36 Å
   Ge: 3 to 4 Pd at 2.53–2.87 Å, 0 to 1 Ge at 2.70 Å, 6 Dy at 2.97–3.21 Å
   Pd: 3 to 4 Ge at 2.53–2.87 Å, 6 Dy at 2.93–3.21 Å, 0 to 1 Pd at 3.00 Å
C) C2/m, 57.3 Å³ per formula unit, energy above the lowest 27.7 kJ/mol; a = 10.327 Å, b = 4.303 Å, c = 6.947 Å, β = 132.1 °
   Dy: 6 Ge at 3.02–3.24 Å, 6 Pd at 3.02–3.19 Å, 6 Dy at 3.41–4.30 Å
   Ge: 3 Pd at 2.49–2.71 Å, 1 Ge at 2.56 Å, 6 Dy at 3.02–3.24 Å
   Pd: 3 Ge at 2.49–2.71 Å, 1 Pd at 2.81 Å, 6 Dy at 3.02–3.19 Å

# Crystal structures of PrDy3 (±0.6 kcal/mol)

a) P6_3/mmc, 126.1 Å³ per formula unit, relative energy 0.0 kcal/mol; a = 7.150 Å, c = 5.696 Å
   Pr (0.667, 0.333, 0.250): 12 Dy at 3.53–3.58 Å, 6 Pr at 5.02 Å
   Dy (0.331, 0.165, 0.750): 8 Dy at 3.51–3.60 Å, 4 Pr at 3.53–3.58 Å

b) I4/mmm, 124.6 Å³ per formula unit, relative energy 1.4 kcal/mol; a = 5.003 Å, c = 9.960 Å
   Pr (0.500, 0.500, 0.500): 12 Dy at 3.53 Å, 4 Pr at 5.00 Å
   Dy (0.000, 0.500, 0.250): 8 Dy at 3.53 Å, 4 Pr at 3.53 Å
   Dy (0.500, 0.500, 0.000): 8 Dy at 3.53 Å, 4 Pr at 3.54 Å

c) Pm-3m, 124.5 Å³ per formula unit, relative energy 1.4 kcal/mol; a = 4.993 Å
   Pr (0.000, 0.000, 0.000): 12 Dy at 3.53 Å, 6 Pr at 4.99 Å
   Dy (0.000, 0.500, 0.500): 8 Dy at 3.53 Å, 4 Pr at 3.53 Å

# Relaxed crystal structure (±0.03 eV/atom)

### BaPrDySnO6
Space group P1 (No. 1), 10 atoms in the conventional cell
Cell: a = 5.846 Å, b = 5.867 Å, c = 5.880 Å, α = 90.43 °, β = 119.47 °, γ = 119.24 °
Ba ×1 at 0.4937 0.2446 0.7457
Pr ×1 at 0.4999 0.7264 0.2764
Dy ×1 at 0.9999 0.9971 0.0022
Sn ×1 at 0.9999 0.4988 0.5005
O ×1 at 0.5184 0.3207 0.2909
O ×1 at 0.4824 0.7105 0.6818
O ×1 at 0.9422 0.1718 0.6482
O ×1 at 0.9654 0.7874 0.3069
O ×1 at 0.9835 0.3130 0.1898
O ×1 at 0.1147 0.7296 0.8577
Volume 144.8 Å³ per formula unit, formation energy -3.171 eV/atom

# Relaxed crystal structure (±0.03 eV per atom)

### Dy2Pt2O7
Space group Fd-3m (No. 227), 88 atoms in the conventional cell
Cell: a = 10.148 Å
Dy ×16; neighbours 8 O at 2.20–2.42 Å
Pt ×16; neighbours 6 O at 2.01 Å
O ×48; neighbours 2 Pt at 2.01 Å, 2 Dy at 2.42 Å
O ×8; neighbours 4 Dy at 2.20 Å
Volume 130.6 Å³ per formula unit, formation energy -24.71 eV per formula unit